# Crystal structures (computed, ±0.03 eV/atom)

Ba2YV3O7
Space group Pmmm (No. 47), 13 atoms in the conventional cell
Cell: a = 3.876 Å, b = 3.937 Å, c = 11.318 Å
Ba ×2 at 0.5000 0.0000 0.8200; neighbours 10 O at 2.77–2.94 Å
Y ×1 at 0.5000 0.0000 0.5000; neighbours 8 O at 2.41–2.44 Å
V ×2 at 0.0000 0.5000 0.6266; neighbours 5 O at 1.94–2.38 Å, 1 V at 2.87 Å
V ×1 at 0.0000 0.5000 0.0000; neighbours 4 O at 1.85–1.97 Å
O ×1 at 0.0000 0.0000 0.0000; neighbours 2 V at 1.97 Å, 4 Ba at 2.81 Å
O ×2 at 0.5000 0.5000 0.6273; neighbours 2 V at 1.94 Å, 2 Y at 2.44 Å, 2 Ba at 2.94 Å
O ×2 at 0.0000 0.0000 0.6273; neighbours 2 V at 1.97 Å, 2 Y at 2.41 Å, 2 Ba at 2.92 Å
O ×2 at 0.0000 0.5000 0.8367; neighbours 2 V at 1.85–2.38 Å, 4 Ba at 2.77 Å
Volume 172.7 Å³ per formula unit, formation energy -2.806 eV/atom

Sb2Te3
Space group Immm (No. 71), 20 atoms in the conventional cell
Cell: a = 4.261 Å, b = 6.257 Å, c = 22.896 Å
Sb ×4 at 0.5000 0.0000 0.1003; neighbours 6 Te at 3.04–3.13 Å
Sb ×4 at 0.5000 0.0000 0.3015; neighbours 6 Te at 2.98–3.23 Å
Te ×4 at 0.0000 0.0000 0.3924; neighbours 4 Sb at 2.98–3.13 Å, 2 Te at 3.26 Å
Te ×4 at 0.5000 0.5000 0.3048; neighbours 6 Sb at 3.04–3.23 Å
Te ×2 at 0.0000 0.0000 0.0000; neighbours 2 Te at 3.13 Å, 4 Sb at 3.13 Å
Te ×2 at 0.5000 0.0000 0.5000; neighbours 6 Te at 3.13–3.26 Å
Volume 152.6 Å³ per formula unit, formation energy 0.021 eV/atom